Reaction energies between solids at 0 K (computed, from a machine-learned potential)

GeSe + 2 CuSe → Cu2GeSe3
Formation energies (kJ/mol): GeSe -46.8; CuSe -41.8; Cu2GeSe3 -206.0.
ΔE = 1×(-206.0) − 1×(-46.8) − 2×(-41.8) ≈ -76 ± 17 kJ/mol

ZrSe2 + SrSe → SrZrSe3
Formation energies (kJ/mol): ZrSe2 -440.3; SrSe -459.5; SrZrSe3 -897.6.
ΔE = 1×(-897.6) − 1×(-440.3) − 1×(-459.5) ≈ 2 ± 14 kJ/mol

* * *

GeO2 + 3 BaO → Ba3GeO5   -253 ± 14 kJ/mol
HgSe + 4 CdSe → Cd4HgSe5   2 ± 30 kJ/mol
11 NiO + 2 ZnO → Zn2Ni11O13   32 ± 40 kJ/mol

* * *

2 MgSe + SnSe2 → Mg2SnSe4   -1 ± 20 kJ/mol
TiO2 + Fe2O3 → Fe2TiO5   23 ± 13 kJ/mol
2 RbF + 5 CrF3 → Rb2Cr5F17   -155 ± 17 kJ/mol
3 K2O + 2 CrO3 → K6Cr2O9   -773 ± 30 kJ/mol
P2O5 + 3 PbO → Pb3P2O8   -406 ± 20 kJ/mol
CuO + Nd2O3 → CuNd2O4   -34 ± 11 kJ/mol

* * *

ZrF4 + CeF3 ⟶ CeZrF7
Formation energies (eV): ZrF4 -19.89; CeF3 -17.72; CeZrF7 -37.29.
ΔE = 1×(-37.29) − 1×(-19.89) − 1×(-17.72) = 0.32 ± 0.07 eV

3 ZrO2 + 2 Er2O3 ⟶ Er4Zr3O12
Formation energies (eV): ZrO2 -11.399; Er2O3 -19.686; Er4Zr3O12 -74.295.
ΔE = 1×(-74.295) − 3×(-11.399) − 2×(-19.686) ≈ -0.73 ± 0.3 eV

3 B2O3 + 2 Bi2O3 ⟶ Bi4B6O15
Formation energies (eV): B2O3 -13.420; Bi2O3 -5.924; Bi4B6O15 -53.508.
ΔE = 1×(-53.508) − 3×(-13.420) − 2×(-5.924) ≈ -1.40 ± 0.4 eV

2 SrO + 3 CuO ⟶ Sr2Cu3O5
Formation energies (eV): SrO -6.148; CuO -1.609; Sr2Cu3O5 -17.430.
ΔE = 1×(-17.430) − 2×(-6.148) − 3×(-1.609) ≈ -0.31 ± 0.17 eV

3 Fe2O3 + Nd2O3 ⟶ 2 NdFe3O6
Formation energies (eV): Fe2O3 -8.6051; Nd2O3 -18.7240; NdFe3O6 -21.9424.
ΔE = 2×(-21.9424) − 3×(-8.6051) − 1×(-18.7240) ≈ 0.65 ± 0.3 eV

BaF2 + CoF2 ⟶ BaCoF4
Formation energies (eV): BaF2 -12.581; CoF2 -6.976; BaCoF4 -19.614.
ΔE = 1×(-19.614) − 1×(-12.581) − 1×(-6.976) ≈ -0.06 ± 0.04 eV

* * *

Tl2Te + Sc2Te3 → 2 ScTlTe2
Formation energies (eV): Tl2Te -0.76; Sc2Te3 -7.16; ScTlTe2 -4.15.
ΔE = 2×(-4.15) − 1×(-0.76) − 1×(-7.16) = -0.38 ± 0.2 eV

Cs2Se + 3 MnSe → Cs2Mn3Se4
Formation energies (eV): Cs2Se -3.876; MnSe -1.915; Cs2Mn3Se4 -11.115.
ΔE = 1×(-11.115) − 1×(-3.876) − 3×(-1.915) ≈ -1.49 ± 0.3 eV

ThBr4 + BaBr2 → BaThBr6
Formation energies (eV): ThBr4 -9.81; BaBr2 -7.75; BaThBr6 -17.21.
ΔE = 1×(-17.21) − 1×(-9.81) − 1×(-7.75) = 0.35 ± 0.06 eV

* * *

K2O + 3 Sb2O3 -> 2 KSb3O5   -69 ± 7 kcal/mol
Re2O7 + NiO -> NiRe2O8   -25 ± 4 kcal/mol
P2O5 + PbO2 -> PbP2O7   2 ± 4 kcal/mol
9 Tl2Te + La2Te3 -> 2 LaTl9Te6   -8 ± 20 kcal/mol
5 Al2O3 + 3 Eu2O3 -> 2 Eu3Al5O12   -41 ± 15 kcal/mol
7 ZnO + MgO -> MgZn7O8   5 ± 6 kcal/mol
4 PCl5 + TiCl4 -> TiP4Cl24   -16 ± 5 kcal/mol
Nb2O5 + 3 Tb2O3 -> 2 Tb3NbO7   -53 ± 8 kcal/mol